## Bond lengths by coordination number (computed, machine-learned potential)

| bond | neighbours | average length, median (Å) | average length, middle 80% (Å) | crystals | example |
| --- | --- | --- | --- | --- | --- |
| Pd–N | 2 | 1.95 | 1.79–2.11 | 17 | Cu11PdN4 |
| Pd–N | 4 | 2.03 | 1.99–2.05 | 31 | PdC8N6 |

---

## Polymorphs of PdN2 (±1.9 kJ/mol)

A) Fm-3m, 29.9 Å³ per formula unit, relative energy 423.8 kJ/mol; a = 4.925 Å
   Pd (0.000, 0.000, 0.000): 8 N at 2.13 Å
   N (0.250, 0.750, 0.250): 4 Pd at 2.13 Å
B) Amm2, 39.0 Å³ per formula unit, relative energy 0.0 kJ/mol; a = 5.038 Å, b = 5.240 Å, c = 2.956 Å
   Pd (0.000, 0.500, 0.560): 2 N at 1.98 Å
   N (0.389, 0.000, 0.972): 1 N at 1.12 Å, 1 Pd at 1.98 Å
C) Pa-3, 31.2 Å³ per formula unit, relative energy 82.6 kJ/mol; a = 4.995 Å
   Pd (0.000, 0.000, 0.500): 6 N at 2.20 Å
   N (0.571, 0.429, 0.929): 1 N at 1.23 Å, 3 Pd at 2.20 Å

---

## Crystal structures (±0.05 eV/atom)

Pd3N
Space group R3m (No. 160), 12 atoms in the conventional cell
Cell: a = 5.556 Å, c = 6.671 Å
Pd ×9 at 0.6700 0.8350 0.3793; neighbours 1 N at 1.91 Å
N ×3 at 0.0000 0.0000 0.8643; neighbours 3 Pd at 1.91 Å
Volume 59.5 Å³ per formula unit, formation energy 0.834 eV/atom
Same arrangement of atoms: Pt3H

PdN2
Space group Amm2 (No. 38), 6 atoms in the conventional cell
Cell: a = 5.038 Å, b = 5.240 Å, c = 2.956 Å
Pd ×2 at 0.0000 0.5000 0.5603; neighbours 2 N at 1.98 Å
N ×4 at 0.3888 0.0000 0.9717; neighbours 1 N at 1.12 Å, 1 Pd at 1.98 Å
Volume 39.0 Å³ per formula unit, formation energy 0.386 eV/atom

PdN2
Space group Pa-3 (No. 205), 12 atoms in the conventional cell
Cell: a = 4.995 Å
Pd ×4 at 0.0000 0.0000 0.5000; neighbours 6 N at 2.20 Å
N ×8 at 0.5709 0.4291 0.9291; neighbours 1 N at 1.23 Å, 3 Pd at 2.20 Å
Volume 31.2 Å³ per formula unit, formation energy 0.671 eV/atom
Same arrangement of atoms: CdO2

Pd3N
Space group Im-3 (No. 204), 32 atoms in the conventional cell
Cell: a = 7.670 Å
Pd ×24 at 0.5000 0.3138 0.8126; neighbours 2 N at 2.04 Å
N ×8 at 0.2500 0.2500 0.7500; neighbours 6 Pd at 2.04 Å
Volume 56.4 Å³ per formula unit, formation energy 0.467 eV/atom

PdN
Space group Pm-3m (No. 221), 2 atoms in the conventional cell
Cell: a = 2.745 Å
Pd ×1 at 0.0000 0.0000 0.0000; neighbours 8 N at 2.38 Å
N ×1 at 0.5000 0.5000 0.5000; neighbours 8 Pd at 2.38 Å
Volume 20.7 Å³ per formula unit, formation energy 1.617 eV/atom
Same arrangement of atoms: CsH, TlSb, TlBi

Pd3N
Space group R-3c (No. 167), 24 atoms in the conventional cell
Cell: a = 5.050 Å, c = 14.113 Å
Pd ×18 at 0.3333 0.9992 0.4167; neighbours 2 N at 2.06 Å
N ×6 at 0.0000 0.0000 0.5000; neighbours 6 Pd at 2.06 Å
Volume 51.9 Å³ per formula unit, formation energy 0.381 eV/atom
Same arrangement of atoms: Cr3O, CoF3, RhF3, InF3

PdN
Space group P4_2/mmc (No. 131), 4 atoms in the conventional cell
Cell: a = 2.851 Å, c = 5.714 Å
Pd ×2 at 0.5000 0.0000 0.5000; neighbours 4 N at 2.02 Å
N ×2 at 0.0000 0.0000 0.7500; neighbours 4 Pd at 2.02 Å
Volume 23.2 Å³ per formula unit, formation energy 0.978 eV/atom

PdN
Space group F-43m (No. 216), 8 atoms in the conventional cell
Cell: a = 4.687 Å
Pd ×4 at 0.2500 0.7500 0.7500; neighbours 4 N at 2.03 Å
N ×4 at 0.0000 0.0000 0.0000; neighbours 4 Pd at 2.03 Å
Volume 25.7 Å³ per formula unit, formation energy 1.306 eV/atom
Same arrangement of atoms: GeC, CdSe, MnSn, SiSn

---

## Polymorphs of LiPdN (±0.5 kcal/mol)

a) P4/mmm, 34.5 Å³ per formula unit, energy above the lowest 4.9 kcal/mol
   Li: 2 N at 1.97 Å
   Pd: 4 N at 2.09 Å
   N: 2 Li at 1.97 Å, 4 Pd at 2.09 Å
b) P4/mmm, 34.2 Å³ per formula unit, energy above the lowest 0.0 kcal/mol
   Li: 4 N at 2.13 Å
   Pd: 2 N at 1.89 Å
   N: 2 Pd at 1.89 Å, 4 Li at 2.13 Å